## Crystal structures (calculated, machine-learned potential, ±0.03 eV/atom)

### Sr2PrBiO6
Space group Pn-3 (No. 201), 40 atoms in the conventional cell, origin choice 2
Cell: a = 8.538 Å
Sr ×2 at 0.2500 0.2500 0.2500; neighbours 12 O at 3.01 Å
Sr ×6 at 0.7500 0.7500 0.2500; neighbours 8 O at 2.51–3.12 Å
Pr ×4 at 0.0000 0.0000 0.0000; neighbours 6 O at 2.31 Å
Bi ×4 at 0.5000 0.5000 0.5000; neighbours 6 O at 2.08 Å
O ×24 at 0.9624 0.0467 0.2636; neighbours 1 Bi at 2.08 Å, 1 Pr at 2.31 Å, 3 Sr at 2.51–3.12 Å
Volume 155.6 Å³ per formula unit, formation energy -2.603 eV/atom

### Er2O3
Space group P-3m1 (No. 164), 5 atoms in the conventional cell
Cell: a = 3.618 Å, c = 5.752 Å
Er ×2 at 0.6667 0.3333 0.7520; neighbours 7 O at 2.17–2.53 Å
O ×2 at 0.6667 0.3333 0.3530; neighbours 4 Er at 2.17–2.29 Å
O ×1 at 0.0000 0.0000 0.0000; neighbours 6 Er at 2.53 Å
Volume 65.2 Å³ per formula unit, formation energy -3.879 eV/atom

### Cu3ScSe3
Space group R-3 (No. 148), 42 atoms in the conventional cell
Cell: a = 6.807 Å, c = 19.129 Å
Sc ×6 at 0.0000 0.0000 0.8333; neighbours 6 Se at 2.71 Å
Cu ×18 at 0.0146 0.6796 0.9609; neighbours 4 Se at 2.41–2.51 Å
Se ×18 at 0.9952 0.6627 0.7569; neighbours 4 Cu at 2.41–2.51 Å, 2 Sc at 2.71 Å
Volume 127.9 Å³ per formula unit, formation energy -0.869 eV/atom